# SrNdZO4 in I4mm (No. 107): Z = V, Cr, Mn, Fe, Co and Ni (calculated, ±0.7 kcal/mol per atom)

SrNdVO4: a 3.830 Å; c 12.383 Å; Z–O distance 1.92 Å; formation energy from the elements -518 kcal/mol. SrNdCrO4: a 3.826 Å; c 12.211 Å; Z–O distance 1.92 Å; formation energy from the elements -508 kcal/mol. SrNdMnO4: a 3.760 Å; c 12.771 Å; Z–O distance 1.88 Å; formation energy from the elements -488 kcal/mol. SrNdFeO4: a 3.833 Å; c 12.397 Å; Z–O distance 1.92 Å; formation energy from the elements -468 kcal/mol. SrNdCoO4: a 3.750 Å; c 12.092 Å; Z–O distance 1.88 Å; formation energy from the elements -443 kcal/mol. SrNdNiO4: a 3.779 Å; c 12.139 Å; Z–O distance 1.89 Å; formation energy from the elements -432 kcal/mol.


# Relaxed crystal structure

### SrNdO3
Space group Pm (No. 6), 5 atoms in the conventional cell
Cell: a = 4.338 Å, b = 4.322 Å, c = 4.423 Å, β = 91.14 °
Sr ×1; neighbours 8 O at 2.57–3.30 Å
Nd ×1; neighbours 6 O at 2.14–2.30 Å
O ×1; neighbours 2 Nd at 2.17–2.20 Å, 2 Sr at 2.65 Å
O ×1; neighbours 2 Nd at 2.14–2.30 Å, 4 Sr at 2.90–3.30 Å
O ×1; neighbours 2 Nd at 2.18 Å, 2 Sr at 2.57–2.72 Å
Volume 82.9 Å³ per formula unit, formation energy -339 kcal/mol


# Relaxed crystal structure (±3 kJ/mol per atom)

### SrNd2Fe2O7
Space group I4mm (No. 107), 24 atoms in the conventional cell
Cell: a = 3.848 Å, c = 20.103 Å
Sr ×2 at 0.5000 0.5000 0.8164; neighbours 9 O at 2.35–2.75 Å
Nd ×2 at 0.5000 0.5000 0.9932; neighbours 12 O at 2.56–2.88 Å
Nd ×2 at 0.0000 0.0000 0.6815; neighbours 9 O at 2.30–2.74 Å
Fe ×2 at 0.5000 0.5000 0.5966; neighbours 6 O at 1.92–2.07 Å
Fe ×2 at 0.0000 0.0000 0.8991; neighbours 6 O at 1.93–2.07 Å
O ×4 at 0.0000 0.5000 0.5999; neighbours 2 Fe at 1.92 Å, 4 Nd at 2.53–2.88 Å
O ×4 at 0.5000 0.0000 0.9088; neighbours 2 Fe at 1.93 Å, 2 Nd at 2.56 Å, 2 Sr at 2.67 Å
O ×2 at 0.5000 0.5000 0.6996; neighbours 1 Fe at 2.07 Å, 1 Sr at 2.35 Å, 4 Nd at 2.74 Å
O ×2 at 0.0000 0.0000 0.7959; neighbours 1 Fe at 2.07 Å, 1 Nd at 2.30 Å, 4 Sr at 2.75 Å
O ×2 at 0.5000 0.5000 0.5002; neighbours 2 Fe at 1.94–2.03 Å, 4 Nd at 2.72 Å
Volume 148.8 Å³ per formula unit, formation energy -3254 kJ/mol
Same arrangement of atoms: SrLa2Fe2O7, KBa2Bi2O7, SrLa2Mn2O7


# Crystal structures of Sr3Nd4O9 (±7 meV/atom)

A) P1, 275.4 Å³ per formula unit, relative energy 118 meV/atom; a = 6.508 Å, b = 9.127 Å, c = 10.501 Å, α = 67.9 °, β = 80.1 °, γ = 72.8 °
   Sr: 5 to 7 O at 2.36–3.36 Å
   Nd: 6 to 7 O at 2.19–3.27 Å
   O: 1 to 5 Nd at 2.19–3.27 Å, 1 to 3 Sr at 2.36–3.36 Å
B) Cc, 242.2 Å³ per formula unit, relative energy 0 meV/atom; a = 11.449 Å, b = 7.180 Å, c = 13.034 Å, β = 115.3 °
   Sr: 7 to 8 O at 2.43–3.32 Å
   Nd: 6 to 8 O at 2.29–2.85 Å
   O: 2 to 4 Nd at 2.29–2.85 Å, 2 to 3 Sr at 2.43–3.32 Å


# Crystal structures of BaSrNdVO6

1) F-43m, 142.4 Å³ per formula unit, energy above the lowest 23 meV/atom; a = 8.289 Å
   Ba: 12 O at 2.94 Å
   Sr: 12 O at 2.94 Å
   Nd: 6 O at 2.27 Å
   V: 6 O at 1.88 Å
   O: 1 V at 1.88 Å, 1 Nd at 2.27 Å, 2 Ba at 2.94 Å, 2 Sr at 2.94 Å
2) P2, 142.2 Å³ per formula unit, energy above the lowest 0 meV/atom; a = 8.228 Å, b = 8.368 Å, c = 8.262 Å, β = 90.1 °
   Ba: 12 O at 2.67–3.44 Å
   Sr: 8 to 12 O at 2.50–3.37 Å
   Nd: 6 O at 2.17–2.49 Å
   V: 6 O at 1.78–2.11 Å
   O: 1 V at 1.78–2.11 Å, 1 Nd at 2.17–2.49 Å, 0 to 3 Sr at 2.50–3.37 Å, 1 to 3 Ba at 2.67–3.44 Å


# Crystal structures of Sr3CaNdMn5O15 (±16 kJ/mol)

a) C2, 271.7 Å³ per formula unit, energy above the lowest 0.0 kJ/mol
   Sr: 12 O at 2.48–2.95 Å
   Ca: 12 O at 2.38–3.01 Å
   Nd: 12 O at 2.36–3.03 Å
   Mn: 6 O at 1.88–1.93 Å
   O: 2 Mn at 1.88–1.93 Å, 0 to 2 Nd at 2.36–3.03 Å, 0 to 2 Ca at 2.38–3.01 Å, 0 to 4 Sr at 2.48–2.95 Å
b) P1, 271.6 Å³ per formula unit, energy above the lowest 2.4 kJ/mol
   Sr: 12 O at 2.50–2.97 Å
   Ca: 12 O at 2.40–3.00 Å
   Nd: 12 O at 2.39–3.00 Å
   Mn: 6 O at 1.88–1.94 Å
   O: 2 Mn at 1.88–1.94 Å, 1 to 4 Sr at 2.50–2.97 Å, 0 to 2 Nd at 2.39–3.00 Å, 0 to 2 Ca at 2.40–3.00 Å


# Crystal structures of SrCoNdO4 (±7 meV/atom)

1) Cmcm, 85.1 Å³ per formula unit, relative energy 19 meV/atom; a = 5.300 Å, b = 12.071 Å, c = 5.318 Å
   Sr (0.000, 0.895, 0.250): 9 O at 2.40–2.67 Å
   Nd (0.500, 0.884, 0.750): 9 O at 2.35–2.70 Å
   Co (0.500, 0.751, 0.250): 6 O at 1.88–2.06 Å
   O (0.000, 0.579, 0.750): 1 Co at 2.06 Å, 3 Nd at 2.35–2.70 Å, 2 Sr at 2.67 Å
   O (0.500, 0.593, 0.250): 1 Co at 1.90 Å, 3 Sr at 2.40–2.66 Å, 2 Nd at 2.66 Å
   O (0.250, 0.750, 0.500): 2 Co at 1.88 Å, 2 Nd at 2.48 Å, 2 Sr at 2.56 Å
2) I4mm, 85.0 Å³ per formula unit, relative energy 0 meV/atom; a = 3.750 Å, c = 12.092 Å
   Sr (0.000, 0.000, 0.359): 9 O at 2.41–2.67 Å
   Nd (0.500, 0.500, 0.138): 9 O at 2.34–2.66 Å
   Co (0.500, 0.500, 0.495): 6 O at 1.88–1.99 Å
   O (0.000, 0.000, 0.159): 1 Co at 1.99 Å, 1 Sr at 2.41 Å, 4 Nd at 2.66 Å
   O (0.500, 0.500, 0.331): 1 Co at 1.97 Å, 1 Nd at 2.34 Å, 4 Sr at 2.67 Å
   O (0.500, 0.000, 0.009): 2 Co at 1.88 Å, 2 Nd at 2.44 Å, 2 Sr at 2.61 Å


# Crystal structures of SrCaNdMnO6 (±6 kJ/mol)

1) P1, 126.8 Å³ per formula unit, relative energy 19.9 kJ/mol; a = 5.519 Å, b = 5.593 Å, c = 5.647 Å, α = 90.2 °, β = 118.7 °, γ = 119.3 °
   Sr: 12 O at 2.47–3.34 Å
   Ca: 6 O at 2.22–2.26 Å
   Nd: 10 O at 2.34–3.31 Å
   Mn: 6 O at 1.83–1.92 Å
   O: 1 Mn at 1.83–1.92 Å, 1 Ca at 2.22–2.26 Å, 1 to 2 Nd at 2.34–3.31 Å, 2 Sr at 2.47–3.34 Å

2) Pc, 126.6 Å³ per formula unit, relative energy 0.0 kJ/mol; a = 5.523 Å, b = 5.783 Å, c = 9.625 Å, β = 124.6 °
   Sr: 9 O at 2.46–3.17 Å
   Ca: 6 O at 2.24–2.28 Å
   Nd: 8 O at 2.30–2.85 Å
   Mn: 6 O at 1.87–1.91 Å
   O: 1 Mn at 1.87–1.91 Å, 1 Ca at 2.24–2.28 Å, 1 to 2 Nd at 2.30–2.85 Å, 1 to 2 Sr at 2.46–3.17 Å


# Relaxed crystal structures (±3 kJ/mol per atom)

NdTa3O9
Space group P1 (No. 1), 52 atoms in the conventional cell
Cell: a = 7.755 Å, b = 8.709 Å, c = 11.019 Å, α = 108.14 °, β = 90.05 °, γ = 90.02 °
Nd ×1; neighbours 12 O at 2.41–3.13 Å
Nd ×1; neighbours 12 O at 2.45–3.27 Å
Nd ×1; neighbours 12 O at 2.45–3.25 Å
Nd ×1; neighbours 12 O at 2.41–3.14 Å
Ta ×1; neighbours 6 O at 1.89–2.06 Å
Ta ×1; neighbours 6 O at 1.92–2.01 Å
Ta ×1; neighbours 6 O at 1.94–2.00 Å
Ta ×1; neighbours 6 O at 1.93–2.01 Å
Ta ×1; neighbours 6 O at 1.87–2.09 Å
Ta ×1; neighbours 6 O at 1.87–2.06 Å
Ta ×1; neighbours 6 O at 1.88–2.11 Å
Ta ×1; neighbours 6 O at 1.87–2.13 Å
Ta ×1; neighbours 6 O at 1.92–2.04 Å
Ta ×1; neighbours 6 O at 1.91–2.06 Å
Ta ×1; neighbours 6 O at 1.93–2.01 Å
Ta ×1; neighbours 6 O at 1.92–2.02 Å
O ×1; neighbours 2 Ta at 1.96 Å, 1 Nd at 2.52 Å
O ×1; neighbours 2 Ta at 1.91–2.01 Å, 1 Nd at 2.52 Å
O ×1; neighbours 2 Ta at 1.88–1.92 Å
O ×1; neighbours 2 Ta at 1.92–2.06 Å, 1 Nd at 2.41 Å
O ×1; neighbours 2 Ta at 1.96 Å, 1 Nd at 2.53 Å
O ×1; neighbours 2 Ta at 2.00 Å, 2 Nd at 2.45–3.08 Å
O ×1; neighbours 2 Ta at 1.89–2.01 Å, 1 Nd at 2.77 Å
O ×1; neighbours 2 Ta at 1.98–2.01 Å, 2 Nd at 2.49–3.06 Å
O ×1; neighbours 2 Ta at 2.00 Å, 2 Nd at 2.41–3.27 Å
O ×1; neighbours 2 Ta at 1.87–2.00 Å, 1 Nd at 2.74 Å
O ×1; neighbours 2 Ta at 1.92–1.95 Å, 1 Nd at 2.70 Å
O ×1; neighbours 2 Ta at 1.96 Å, 1 Nd at 2.53 Å
O ×1; neighbours 2 Ta at 1.94–1.98 Å, 1 Nd at 2.55 Å
O ×1; neighbours 2 Ta at 1.95 Å, 1 Nd at 2.59 Å
O ×1; neighbours 2 Ta at 1.87–1.91 Å
O ×1; neighbours 2 Ta at 1.91–1.93 Å
O ×1; neighbours 2 Ta at 1.87–1.92 Å
O ×1; neighbours 2 Ta at 1.98–2.13 Å, 2 Nd at 2.45–2.49 Å
O ×1; neighbours 2 Ta at 2.00–2.06 Å, 3 Nd at 2.63–2.94 Å
O ×1; neighbours 2 Ta at 1.99–2.11 Å, 2 Nd at 2.45–2.50 Å
O ×1; neighbours 2 Ta at 1.99–2.02 Å, 2 Nd at 2.57–2.77 Å
O ×1; neighbours 2 Ta at 2.02–2.06 Å, 2 Nd at 2.44–2.50 Å
O ×1; neighbours 2 Ta at 2.01–2.09 Å, 2 Nd at 2.43–2.49 Å
O ×1; neighbours 2 Ta at 1.93–1.99 Å, 1 Nd at 2.57 Å
O ×1; neighbours 2 Ta at 1.92–2.00 Å, 1 Nd at 2.58 Å
O ×1; neighbours 2 Ta at 1.94 Å, 1 Nd at 2.79 Å
O ×1; neighbours 2 Ta at 1.95 Å, 1 Nd at 2.53 Å
O ×1; neighbours 2 Ta at 1.94–1.97 Å, 1 Nd at 2.60 Å
O ×1; neighbours 2 Ta at 1.92–2.05 Å, 1 Nd at 2.55 Å
O ×1; neighbours 2 Ta at 1.99 Å, 2 Nd at 2.47–3.09 Å
O ×1; neighbours 2 Ta at 1.99 Å, 2 Nd at 2.49–3.11 Å
O ×1; neighbours 2 Ta at 1.91–2.04 Å, 2 Nd at 2.60–3.25 Å
O ×1; neighbours 2 Ta at 1.98–2.00 Å, 2 Nd at 2.49–3.13 Å
O ×1; neighbours 2 Ta at 1.99–2.02 Å, 2 Nd at 2.42–3.14 Å
O ×1; neighbours 2 Ta at 2.00 Å, 2 Nd at 2.41–3.11 Å
O ×1; neighbours 2 Ta at 1.93–1.96 Å, 1 Nd at 2.84 Å
Volume 176.8 Å³ per formula unit, formation energy -4076 kJ/mol

NdTa3O9
Space group P-1 (No. 2), 26 atoms in the conventional cell
Cell: a = 5.508 Å, b = 8.702 Å, c = 8.780 Å, α = 101.59 °, β = 108.20 °, γ = 108.34 °
Nd ×2; neighbours 12 O at 2.43–3.09 Å
Ta ×2; neighbours 6 O at 1.94–1.98 Å
Ta ×2; neighbours 6 O at 1.88–2.12 Å
Ta ×2; neighbours 6 O at 1.90–2.07 Å
O ×2; neighbours 2 Ta at 1.92–1.95 Å, 1 Nd at 2.70 Å
O ×1; neighbours 2 Ta at 1.97 Å, 2 Nd at 2.79 Å
O ×2; neighbours 2 Ta at 1.94–1.97 Å, 1 Nd at 2.52 Å
O ×2; neighbours 2 Ta at 1.91–1.97 Å, 1 Nd at 2.63 Å
O ×1; neighbours 2 Ta at 1.90 Å
O ×2; neighbours 2 Ta at 1.88–1.94 Å
O ×2; neighbours 2 Ta at 2.03 Å, 2 Nd at 2.53–2.55 Å
O ×2; neighbours 2 Ta at 2.07–2.12 Å, 3 Nd at 2.43–3.09 Å
O ×2; neighbours 2 Ta at 1.97–2.00 Å, 2 Nd at 2.69–2.73 Å
O ×2; neighbours 2 Ta at 1.92–1.98 Å, 1 Nd at 2.59 Å
Volume 179.0 Å³ per formula unit, formation energy -4091 kJ/mol


# Crystal structures of NdTa7O19 (±4 kcal/mol)

1) P-6c2, 331.3 Å³ per formula unit, energy above the lowest 0.0 kcal/mol; a = 6.197 Å, c = 19.923 Å
   Nd (0.667, 0.333, 0.000): 8 O at 2.42–2.60 Å
   Ta (0.696, 0.667, 0.656): 7 O at 1.90–2.41 Å
   Ta (0.000, 0.000, 0.500): 6 O at 1.98 Å
   O (0.667, 0.333, 0.631): 3 Ta at 2.05 Å, 1 Nd at 2.60 Å
   O (0.000, 0.000, 0.669): 3 Ta at 2.00 Å
   O (0.708, 0.619, 0.750): 2 Ta at 1.90 Å
   O (0.283, 0.238, 0.443): 2 Ta at 1.98–2.02 Å, 1 Nd at 2.42 Å
   O (0.583, 0.667, 0.154): 3 Ta at 1.99–2.41 Å
2) P6_322, 333.6 Å³ per formula unit, energy above the lowest 7.3 kcal/mol; a = 6.211 Å, c = 19.968 Å
   Nd (0.667, 0.333, 0.250): 8 O at 2.42–2.66 Å
   Ta (0.359, 0.998, 0.095): 7 O at 1.90–2.43 Å
   Ta (0.333, 0.667, 0.250): 6 O at 1.99 Å
   O (0.667, 0.333, 0.117): 3 Ta at 2.05 Å, 1 Nd at 2.66 Å
   O (0.333, 0.667, 0.091): 3 Ta at 1.98 Å
   O (0.426, 0.049, 0.806): 2 Ta at 1.99–2.02 Å, 1 Nd at 2.42 Å
   O (0.250, 0.246, 0.096): 3 Ta at 1.98–2.43 Å
   O (0.398, 0.000, 0.000): 2 Ta at 1.90 Å